Crystal structures (computed, machine-learned potential, ±0.03 eV/atom)

Pd2O
Space group Pn-3m (No. 224), 6 atoms in the conventional cell, origin choice 2
Cell: a = 4.435 Å
Pd ×4 at 0.5000 0.5000 0.0000; neighbours 2 O at 1.92 Å
O ×2 at 0.2500 0.2500 0.2500; neighbours 4 Pd at 1.92 Å
Volume 43.6 Å³ per formula unit, formation energy -0.187 eV/atom
Same arrangement of atoms: Cu2O, Au2S, Mg2P, Pt2O

---

Pd2PrO4
Space group I4_1/a (No. 88), 28 atoms in the conventional cell, origin choice 2
Cell: a = 5.804 Å, c = 10.098 Å
Pr ×4 at 0.5000 0.2500 0.3750; neighbours 8 O at 2.38–2.47 Å
Pd ×8 at 0.5000 0.0000 0.0000; neighbours 4 O at 2.00 Å
O ×16 at 0.6510 0.4466 0.1761; neighbours 2 Pd at 2.00 Å, 2 Pr at 2.38–2.47 Å
Volume 85.0 Å³ per formula unit, formation energy -1.770 eV/atom
Same arrangement of atoms: MgCu2O4, Pd2PbO4, Pd2YO4, Co2YO4

---

PdPr2O4
Space group C2/m (No. 12), 28 atoms in the conventional cell
Cell: a = 11.721 Å, b = 7.087 Å, c = 7.128 Å, β = 123.21 °
Pr ×4 at 0.7500 0.7500 0.0000; neighbours 6 O at 2.29–2.38 Å
Pr ×2 at 0.0000 0.5000 0.5000; neighbours 6 O at 2.39–2.40 Å
Pr ×2 at 0.0000 0.5000 0.0000; neighbours 6 O at 2.14–2.28 Å
Pd ×4 at 0.4287 0.5000 0.7704; neighbours 3 O at 2.20–2.24 Å
O ×8 at 0.0086 0.2862 0.7694; neighbours 1 Pd at 2.24 Å, 3 Pr at 2.28–2.40 Å
O ×4 at 0.2405 0.5000 0.7701; neighbours 1 Pd at 2.20 Å, 3 Pr at 2.37–2.39 Å
O ×4 at 0.7825 0.5000 0.8305; neighbours 3 Pr at 2.14–2.29 Å
Volume 123.9 Å³ per formula unit, formation energy -2.399 eV/atom

---

RbPdO3
Space group R3m (No. 160), 15 atoms in the conventional cell
Cell: a = 5.634 Å, c = 7.169 Å
Rb ×3 at 0.3333 0.6667 0.1649; neighbours 12 O at 2.77–3.01 Å
Pd ×3 at 0.3333 0.6667 0.7012; neighbours 6 O at 1.94–2.15 Å
O ×9 at 0.4885 0.5115 0.4891; neighbours 2 Pd at 1.94–2.15 Å, 4 Rb at 2.77–3.01 Å
Volume 65.7 Å³ per formula unit, formation energy -0.394 eV/atom
Same arrangement of atoms: RbNbO3, LaMoN3, RbTaO3, BaTiO3

---

Rb2PdS8O26
Space group P-1 (No. 2), 37 atoms in the conventional cell
Cell: a = 7.416 Å, b = 8.428 Å, c = 9.221 Å, α = 72.18 °, β = 88.66 °, γ = 72.23 °
Rb ×2 at 0.8671 0.2717 0.1132; neighbours 11 O at 2.87–3.65 Å
Pd ×1 at 0.5000 0.5000 0.5000; neighbours 4 O at 2.00 Å
S ×2 at 0.3282 0.3591 0.2890; neighbours 4 O at 1.41–1.70 Å
S ×2 at 0.1194 0.1911 0.5169; neighbours 4 O at 1.41–1.62 Å
S ×2 at 0.6113 0.1451 0.7779; neighbours 4 O at 1.42–1.72 Å
S ×2 at 0.2069 0.2251 0.8051; neighbours 4 O at 1.41–1.61 Å
O ×2 at 0.3002 0.1824 0.4261; neighbours 2 S at 1.56–1.70 Å
O ×2 at 0.2924 0.4886 0.3726; neighbours 1 S at 1.48 Å, 1 Pd at 2.00 Å
O ×2 at 0.1820 0.4092 0.1720; neighbours 1 S at 1.42 Å, 2 Rb at 3.03–3.07 Å
O ×2 at 0.1508 0.3031 0.6238; neighbours 2 S at 1.61 Å
O ×2 at 0.9545 0.3006 0.4217; neighbours 1 S at 1.41 Å, 1 Rb at 3.03 Å
O ×2 at 0.5199 0.2905 0.2603; neighbours 1 S at 1.41 Å, 1 Rb at 2.87 Å
O ×2 at 0.1397 0.0184 0.6089; neighbours 1 S at 1.41 Å, 1 Rb at 2.96 Å
O ×2 at 0.5753 0.2409 0.6131; neighbours 1 S at 1.47 Å, 1 Pd at 2.01 Å
O ×2 at 0.4066 0.0894 0.8162; neighbours 2 S at 1.55–1.72 Å
O ×2 at 0.2164 0.3716 0.8436; neighbours 1 S at 1.41 Å, 2 Rb at 3.03–3.65 Å
O ×2 at 0.0846 0.1285 0.8736; neighbours 1 S at 1.41 Å, 2 Rb at 3.04–3.25 Å
O ×2 at 0.6189 0.2465 0.8739; neighbours 1 S at 1.42 Å, 1 Rb at 3.00 Å
O ×2 at 0.7421 0.9745 0.8078; neighbours 1 S at 1.42 Å, 1 Rb at 2.96 Å
Volume 520.9 Å³ per formula unit, formation energy -1.435 eV/atom

---

PdSO4
Space group C2/c (No. 15), 24 atoms in the conventional cell
Cell: a = 7.835 Å, b = 5.094 Å, c = 7.928 Å, β = 94.96 °
Pd ×4 at 0.7500 0.2500 0.0000; neighbours 4 O at 2.00 Å
S ×4 at 0.0000 0.9271 0.2500; neighbours 4 O at 1.47 Å
O ×8 at 0.6558 0.5888 0.2808; neighbours 1 S at 1.47 Å, 1 Pd at 2.00 Å
O ×8 at 0.9774 0.2382 0.8998; neighbours 1 S at 1.48 Å, 1 Pd at 2.01 Å
Volume 78.8 Å³ per formula unit, formation energy -1.144 eV/atom

---

PdSO4
Space group C2/c (No. 15), 24 atoms in the conventional cell
Cell: a = 7.807 Å, b = 5.148 Å, c = 7.902 Å, β = 95.33 °
Pd ×4 at 0.2500 0.2500 0.5000; neighbours 4 O at 2.00 Å
S ×4 at 0.5000 0.5747 0.7500; neighbours 4 O at 1.47 Å
O ×8 at 0.1565 0.9148 0.7809; neighbours 1 S at 1.47 Å, 1 Pd at 2.00 Å
O ×8 at 0.4782 0.2618 0.4005; neighbours 1 S at 1.48 Å, 1 Pd at 2.01 Å
Volume 79.1 Å³ per formula unit, formation energy -1.144 eV/atom

---

PdSbO3
Space group Pm-3m (No. 221), 5 atoms in the conventional cell
Cell: a = 3.896 Å
Sb ×1 at 0.0000 0.0000 0.0000; neighbours 6 O at 1.95 Å
Pd ×1 at 0.5000 0.5000 0.5000
O ×3 at 0.0000 0.0000 0.5000; neighbours 2 Sb at 1.95 Å
Volume 59.2 Å³ per formula unit, formation energy -0.725 eV/atom